## Relaxed crystal structures (computed, ±0.05 eV/atom)

### LiNi2C2O8
Space group P2_1/c (No. 14), 52 atoms in the conventional cell
Cell: a = 6.277 Å, b = 8.343 Å, c = 11.099 Å, β = 122.26 °
Li ×4 at 0.3731 0.9299 0.6684; neighbours 5 O at 1.92–2.06 Å
Ni ×4 at 0.1441 0.2729 0.5914; neighbours 6 O at 2.01–2.17 Å
Ni ×4 at 0.6472 0.2736 0.5945; neighbours 6 O at 2.04–2.13 Å
C ×4 at 0.3149 0.6159 0.6616; neighbours 3 O at 1.25–1.32 Å
C ×4 at 0.8104 0.6229 0.6658; neighbours 3 O at 1.27–1.30 Å
O ×4 at 0.4317 0.9447 0.5061; neighbours 1 O at 1.31 Å, 1 Li at 2.03 Å, 1 Ni at 2.05 Å
O ×4 at 0.0204 0.9261 0.5238; neighbours 1 O at 1.31 Å, 1 Li at 1.92 Å, 1 Ni at 2.01 Å
O ×4 at 0.2231 0.6598 0.5323; neighbours 1 C at 1.28 Å, 2 Ni at 2.03 Å
O ×4 at 0.7286 0.6683 0.5365; neighbours 1 C at 1.30 Å, 2 Ni at 2.03–2.06 Å
O ×4 at 0.2672 0.4837 0.6950; neighbours 1 C at 1.25 Å, 1 Li at 1.99 Å, 1 Ni at 2.02 Å
O ×4 at 0.7247 0.4966 0.6882; neighbours 1 C at 1.27 Å, 1 Ni at 2.06 Å, 1 Li at 2.06 Å
O ×4 at 0.4590 0.7177 0.7638; neighbours 1 C at 1.32 Å, 1 Li at 1.98 Å, 2 Ni at 2.06–2.17 Å
O ×4 at 0.9652 0.7139 0.7710; neighbours 1 C at 1.29 Å, 2 Ni at 2.04–2.13 Å
Volume 122.9 Å³ per formula unit, formation energy -1.320 eV/atom

### Li4Ni3CrO8
Space group R-3 (No. 148), 48 atoms in the conventional cell
Cell: a = 5.724 Å, c = 14.138 Å
Li ×3 at 0.3333 0.6667 0.1667; neighbours 6 O at 2.11 Å
Li ×9 at 0.8333 0.6667 0.1667; neighbours 6 O at 1.99–2.17 Å
Cr ×3 at 0.6667 0.3333 0.3333; neighbours 6 O at 1.96 Å
Ni ×9 at 0.1667 0.3333 0.3333; neighbours 6 O at 1.89–2.08 Å
O ×6 at 0.0000 0.0000 0.2642; neighbours 3 Ni at 1.92 Å, 3 Li at 2.15 Å
O ×18 at 0.4785 0.0042 0.2567; neighbours 2 Ni at 1.89–2.08 Å, 1 Cr at 1.96 Å, 3 Li at 1.99–2.17 Å
Volume 133.7 Å³ per formula unit, formation energy -1.772 eV/atom

### KLiMnS2
Space group I-4m2 (No. 119), 10 atoms in the conventional cell
Cell: a = 4.031 Å, c = 13.122 Å
K ×2 at 0.0000 0.5000 0.2500; neighbours 8 S at 3.44 Å
Li ×2 at 0.0000 0.0000 0.5000; neighbours 4 S at 2.43 Å
Mn ×2 at 0.5000 0.5000 0.5000; neighbours 4 S at 2.43 Å
S ×4 at 0.5000 0.0000 0.3968; neighbours 2 Mn at 2.43 Å, 2 Li at 2.43 Å, 4 K at 3.44 Å
Volume 106.6 Å³ per formula unit, formation energy -1.389 eV/atom

### Sr3ZnTa2O9
Space group P-3m1 (No. 164), 15 atoms in the conventional cell
Cell: a = 5.646 Å, c = 6.956 Å
Sr ×1 at 0.0000 0.0000 0.5000; neighbours 12 O at 2.81 Å
Sr ×2 at 0.6667 0.3333 0.8386; neighbours 12 O at 2.82–2.86 Å
Ta ×2 at 0.6667 0.3333 0.3224; neighbours 6 O at 1.90–2.05 Å
Zn ×1 at 0.0000 0.0000 0.0000; neighbours 6 O at 2.05 Å
O ×3 at 0.5000 0.0000 0.5000; neighbours 2 Ta at 2.05 Å, 4 Sr at 2.82–2.86 Å
O ×6 at 0.8303 0.6606 0.1741; neighbours 1 Ta at 1.90 Å, 1 Zn at 2.05 Å, 4 Sr at 2.81–2.83 Å
Volume 192.1 Å³ per formula unit, formation energy -3.161 eV/atom

### Ba2Ca2Cu2EuTi3O14
Space group P4/mmm (No. 123), 24 atoms in the conventional cell
Cell: a = 3.867 Å, c = 19.387 Å
Ba ×2 at 0.5000 0.5000 0.3054; neighbours 12 O at 2.74–3.03 Å
Ca ×2 at 0.5000 0.5000 0.1031; neighbours 12 O at 2.63–2.78 Å
Eu ×1 at 0.5000 0.5000 0.5000; neighbours 8 O at 2.41 Å
Ti ×2 at 0.0000 0.0000 0.1996; neighbours 6 O at 1.91–1.96 Å
Ti ×1 at 0.0000 0.0000 0.0000; neighbours 6 O at 1.90–1.93 Å
Cu ×2 at 0.0000 0.0000 0.4100; neighbours 5 O at 1.96–2.17 Å
O ×4 at 0.0000 0.5000 0.1948; neighbours 2 Ti at 1.94 Å, 2 Ca at 2.63 Å, 2 Ba at 2.89 Å
O ×2 at 0.0000 0.5000 0.0000; neighbours 2 Ti at 1.93 Å, 4 Ca at 2.78 Å
O ×4 at 0.0000 0.5000 0.4257; neighbours 2 Cu at 1.96 Å, 2 Eu at 2.41 Å, 2 Ba at 3.03 Å
O ×2 at 0.0000 0.0000 0.0982; neighbours 2 Ti at 1.90–1.96 Å, 4 Ca at 2.74 Å
O ×2 at 0.0000 0.0000 0.2980; neighbours 1 Ti at 1.91 Å, 1 Cu at 2.17 Å, 4 Ba at 2.74 Å
Volume 289.9 Å³ per formula unit, formation energy -2.877 eV/atom

### ZrMn6Al6
Space group Immm (No. 71), 26 atoms in the conventional cell
Cell: a = 5.054 Å, b = 8.557 Å, c = 8.581 Å
Zr ×2 at 0.0000 0.5000 0.0000; neighbours 8 Al at 2.89–2.99 Å, 12 Mn at 3.25–3.28 Å
Mn ×8 at 0.2500 0.7500 0.2500; neighbours 4 Mn at 2.49–2.53 Å, 6 Al at 2.55–2.62 Å, 2 Zr at 3.28 Å
Mn ×4 at 0.5000 0.5000 0.2384; neighbours 4 Mn at 2.49 Å, 6 Al at 2.59–2.66 Å, 2 Zr at 3.25 Å
Al ×4 at 0.5000 0.3438 0.5000; neighbours 6 Mn at 2.61 Å, 3 Al at 2.67–2.86 Å, 1 Zr at 2.94 Å
Al ×4 at 0.0000 0.5000 0.6633; neighbours 6 Mn at 2.59–2.66 Å, 1 Al at 2.80 Å, 1 Zr at 2.89 Å
Al ×4 at 0.0000 0.8136 0.5000; neighbours 6 Mn at 2.55–2.59 Å, 2 Al at 2.86 Å, 2 Zr at 2.99 Å
Volume 185.5 Å³ per formula unit, formation energy -0.265 eV/atom